## Relaxed crystal structure (computed, ±3 kJ/mol per atom)

Cu3Zr2O16F14
Space group P1 (No. 1), 70 atoms in the conventional cell
Cell: a = 8.983 Å, b = 9.237 Å, c = 13.121 Å, α = 103.46 °, β = 95.56 °, γ = 94.02 °
Zr: neighbours 6 to 7 F at 1.88–2.60 Å, 0 to 1 O at 2.25–2.27 Å
Cu: neighbours 1 to 4 O at 1.74–2.10 Å, 0 to 3 F at 1.82–2.33 Å
O: neighbours 0 to 1 F at 1.41–1.47 Å, 0 to 1 Cu at 1.74–2.10 Å, 0 to 2 O at 1.20–1.31 Å, 0 to 1 Zr at 2.25–2.27 Å
F: neighbours 0 to 2 Cu at 1.82–2.33 Å, 0 to 2 Zr at 1.88–2.60 Å, 0 to 1 O at 1.41–1.47 Å
Volume 524.5 Å³ per formula unit, formation energy -3663 kJ/mol